## Mixtures of solids and their lowest-energy products at 0 K (calculated, from a machine-learned potential)

Al2O3 + MnO2: no products of lower energy found
InBr3 + CsBr: no products of lower energy found
ScN + 4 Al ⟶ AlN + ScAl3   -0.84 ± 0.5 eV

---

ZrTe2 + Tb2Te3: no products of lower energy found
CCl4 + 2 Hg -> C + 2 HgCl2   -318 ± 13 kJ/mol
PdBr2 + 2 KBr -> K2PdBr4   -15 ± 5 kJ/mol
2 H2Se + Os -> 2 H2 + OsSe2   -89 ± 40 kJ/mol
TaBr5 + 5 Tl -> Ta + 5 TlBr   -246 ± 20 kJ/mol
Fe2O3 + Ga2O3: no products of lower energy found
TbN + Mn: no products of lower energy found
PdSe + ReSe2: no products of lower energy found
HfSe2 + W: no products of lower energy found
Cr2Te3 + Tm2Te3: no products of lower energy found